Relaxed crystal structures (calculated, from a machine-learned potential, ±0.05 eV/atom)

CeEuAl4
Space group F-43m (No. 216), 24 atoms in the conventional cell
Cell: a = 8.036 Å
Ce ×4 at 0.2500 0.7500 0.7500; neighbours 12 Al at 3.33 Å, 4 Eu at 3.48 Å
Eu ×4 at 0.5000 0.5000 0.0000; neighbours 12 Al at 3.33 Å, 4 Ce at 3.48 Å
Al ×16 at 0.8753 0.3753 0.1247; neighbours 6 Al at 2.83 Å, 3 Ce at 3.33 Å, 3 Eu at 3.33 Å
Volume 129.7 Å³ per formula unit, formation energy -0.478 eV/atom

Ni4SmDyO12
Space group Cmmm (No. 65), 36 atoms in the conventional cell
Cell: a = 6.963 Å, b = 6.996 Å, c = 7.946 Å
Sm ×2 at 0.0000 0.5000 0.5000; neighbours 12 O at 2.33–3.07 Å
Dy ×2 at 0.5000 0.5000 0.0000; neighbours 12 O at 2.29–3.05 Å
Ni ×8 at 0.7500 0.2500 0.2500; neighbours 6 O at 1.84–1.99 Å
O ×8 at 0.5000 0.8345 0.7545; neighbours 2 Ni at 1.84 Å, 1 Sm at 2.33 Å, 1 Dy at 3.05 Å
O ×8 at 0.6654 0.5000 0.2492; neighbours 2 Ni at 1.85 Å, 1 Dy at 2.29 Å, 1 Sm at 3.07 Å
O ×4 at 0.2500 0.7500 0.5000; neighbours 2 Ni at 1.99 Å, 2 Sm at 2.47 Å
O ×4 at 0.7500 0.2500 0.0000; neighbours 2 Ni at 1.99 Å, 2 Dy at 2.47 Å
Volume 193.6 Å³ per formula unit, formation energy -1.238 eV/atom

Na8MgMn2O8
Space group P1 (No. 1), 19 atoms in the conventional cell
Cell: a = 5.725 Å, b = 5.764 Å, c = 7.939 Å, α = 100.07 °, β = 93.78 °, γ = 105.64 °
Na ×1 at 0.9311 0.4839 0.9514; neighbours 4 O at 2.23–2.32 Å
Na ×1 at 0.4653 0.9964 0.8903; neighbours 5 O at 2.38–3.03 Å
Na ×1 at 0.5725 0.4254 0.6244; neighbours 5 O at 2.27–2.46 Å
Na ×1 at 0.9572 0.8067 0.6335; neighbours 6 O at 2.25–2.89 Å
Na ×1 at 0.9096 0.9844 0.3199; neighbours 5 O at 2.32–2.64 Å
Na ×1 at 0.4664 0.2005 0.2700; neighbours 5 O at 2.35–3.02 Å
Na ×1 at 0.9912 0.5364 0.3131; neighbours 5 O at 2.27–3.05 Å
Na ×1 at 0.4578 0.6082 0.0613; neighbours 4 O at 2.33–2.63 Å
Mg ×1 at 0.1105 0.2810 0.6460; neighbours 4 O at 1.94–1.98 Å
Mn ×1 at 0.4724 0.8514 0.5104; neighbours 4 O at 1.89–1.92 Å
Mn ×1 at 0.9775 0.0072 0.9876; neighbours 4 O at 1.86–1.95 Å
O ×1 at 0.7318 0.7350 0.8679; neighbours 1 Mn at 1.86 Å, 5 Na at 2.23–2.41 Å
O ×1 at 0.1968 0.2500 0.8842; neighbours 1 Mn at 1.95 Å, 1 Mg at 1.97 Å, 4 Na at 2.32–2.89 Å
O ×1 at 0.2312 0.5953 0.5781; neighbours 1 Mn at 1.91 Å, 1 Mg at 1.94 Å, 4 Na at 2.25–3.03 Å
O ×1 at 0.7613 0.1250 0.5744; neighbours 1 Mn at 1.92 Å, 1 Mg at 1.96 Å, 4 Na at 2.27–3.02 Å
O ×1 at 0.2626 0.0556 0.5061; neighbours 1 Mn at 1.90 Å, 1 Mg at 1.98 Å, 5 Na at 2.32–3.05 Å
O ×1 at 0.6321 0.6433 0.3831; neighbours 1 Mn at 1.89 Å, 6 Na at 2.33–2.63 Å
O ×1 at 0.1841 0.8529 0.0884; neighbours 1 Mn at 1.88 Å, 6 Na at 2.26–2.84 Å
O ×1 at 0.7968 0.1959 0.1110; neighbours 1 Mn at 1.89 Å, 5 Na at 2.26–2.38 Å
Volume 246.7 Å³ per formula unit, formation energy -1.790 eV/atom

AgCr3O8
Space group C2/m (No. 12), 24 atoms in the conventional cell
Cell: a = 8.465 Å, b = 5.496 Å, c = 6.796 Å, β = 90.25 °
Cr ×2 at 0.5000 0.5000 0.5000; neighbours 6 O at 1.95 Å
Cr ×4 at 0.1388 0.5000 0.2756; neighbours 4 O at 1.60–1.69 Å
Ag ×2 at 0.0000 0.0000 0.0000; neighbours 6 O at 2.41–2.43 Å
O ×4 at 0.7794 0.5000 0.9362; neighbours 1 Cr at 1.60 Å, 1 Ag at 2.41 Å
O ×4 at 0.7269 0.5000 0.5491; neighbours 2 Cr at 1.64–1.95 Å
O ×8 at 0.0263 0.2467 0.2951; neighbours 2 Cr at 1.69–1.96 Å, 1 Ag at 2.43 Å
Volume 158.1 Å³ per formula unit, formation energy -1.608 eV/atom

---

Relaxed crystal structures (±5 kJ/mol per atom)

### Hg3In2Te6
Space group C2 (No. 5), 22 atoms in the conventional cell
Cell: a = 14.086 Å, b = 6.252 Å, c = 8.888 Å, β = 108.78 °
In ×4 at 0.8347 0.1737 0.1614; neighbours 4 Te at 2.78–2.80 Å
Hg ×4 at 0.8371 0.1830 0.6848; neighbours 4 Te at 2.79–2.84 Å
Hg ×2 at 0.0000 0.6004 0.5000; neighbours 4 Te at 2.72–2.94 Å
Te ×4 at 0.8496 0.8864 0.9279; neighbours 2 In at 2.80 Å, 1 Hg at 2.81 Å
Te ×4 at 0.0039 0.4510 0.7896; neighbours 2 Hg at 2.72–2.79 Å, 1 In at 2.78 Å
Te ×4 at 0.1604 0.9225 0.5761; neighbours 1 In at 2.79 Å, 3 Hg at 2.80–2.94 Å
Volume 370.5 Å³ per formula unit, formation energy -333 kJ/mol

### ZrMnFe
Space group Amm2 (No. 38), 24 atoms in the conventional cell
Cell: a = 8.190 Å, b = 4.973 Å, c = 8.684 Å
Zr ×4 at 0.8144 0.0000 0.6669; neighbours 7 Fe at 2.91–2.94 Å, 5 Mn at 2.93–2.95 Å, 4 Zr at 3.04–3.08 Å
Zr ×4 at 0.6880 0.5000 0.8330; neighbours 7 Mn at 2.92–2.95 Å, 5 Fe at 2.92 Å, 4 Zr at 3.06–3.08 Å
Mn ×4 at 0.5000 0.2434 0.5835; neighbours 4 Mn at 2.42–2.55 Å, 2 Fe at 2.47–2.54 Å, 6 Zr at 2.93–2.95 Å
Mn ×4 at 0.7482 0.5000 0.5004; neighbours 2 Mn at 2.51 Å, 4 Fe at 2.51 Å, 6 Zr at 2.92–2.95 Å
Fe ×2 at 0.0000 0.5000 0.6678; neighbours 4 Fe at 2.48–2.52 Å, 2 Mn at 2.52 Å, 6 Zr at 2.91–2.93 Å
Fe ×4 at 0.0000 0.2521 0.9158; neighbours 4 Fe at 2.47–2.52 Å, 2 Mn at 2.52 Å, 6 Zr at 2.93 Å
Fe ×2 at 0.5000 0.0000 0.8309; neighbours 6 Mn at 2.47–2.54 Å, 6 Zr at 2.92–2.94 Å
Volume 44.2 Å³ per formula unit, formation energy -65 kJ/mol